Relaxed crystal structure (calculated, ±0.03 eV per atom)

La5Sm3Cr7FeO20
Space group P1 (No. 1), 144 atoms in the conventional cell
Cell: a = 10.738 Å, b = 10.891 Å, c = 17.042 Å, α = 107.01 °, β = 108.30 °, γ = 90.02 °
La: neighbours 9 to 10 O at 2.34–3.41 Å
Sm: neighbours 9 O at 2.29–3.22 Å
Cr: neighbours 4 to 6 O at 1.94–2.10 Å
Fe: neighbours 4 O at 1.89–2.13 Å
O: neighbours 0 to 2 Cr at 1.94–2.10 Å, 0 to 4 La at 2.34–3.41 Å, 0 to 4 Sm at 2.29–3.22 Å, 0 to 2 Fe at 1.89–2.13 Å
Volume 450.0 Å³ per formula unit, formation energy -102.28 eV per formula unit